Mixtures of solids and their lowest-energy products at 0 K (computed, machine-learned potential)

3 SmF3 + Ho → HoF3 + 3 SmF2   -40 ± 6 kcal/mol
GaCl3 + YCl3: no products of lower energy found
2 SbCl3 + 3 Pb → 2 Sb + 3 PbCl2   -70 ± 5 kcal/mol
P3N5 + BN: no products of lower energy found

SmF3 + EuF3: no products of lower energy found

HfO2 + Hg: no products of lower energy found

SmF3 + Ir: no products of lower energy found

Re2O7 + Np2O5: no products of lower energy found

3 ZnCl2 + 2 Ce = 3 Zn + 2 CeCl3
Formation energies (kJ/mol): ZnCl2 -420.0; Ce 0.0; Zn 0.0; CeCl3 -1058.7.
ΔE = 3×(0.0) + 2×(-1058.7) − 3×(-420.0) − 2×(0.0) ≈ -857 ± 20 kJ/mol

WF6 + CaF2: no products of lower energy found

Tb2Se3 + Tm = 2 TbSe + TmSe
Formation energies (kJ/mol): Tb2Se3 -1044.6; Tm 0.0; TbSe -396.7; TmSe -389.6.
ΔE = 2×(-396.7) + 1×(-389.6) − 1×(-1044.6) − 1×(0.0) ≈ -138 ± 20 kJ/mol

4 Ta3N5 + 18 PrN = N2 + 6 Pr3Ta2N6
Formation energies (kJ/mol): Ta3N5 -811.57; PrN -296.66; N2 0.00; Pr3Ta2N6 -1577.24.
ΔE = 1×(0.00) + 6×(-1577.24) − 4×(-811.57) − 18×(-296.66) ≈ -877 ± 300 kJ/mol

MgI2 + DyI3: no products of lower energy found

CeBr3 + Y: no products of lower energy found

RbBr + TlBr3: no products of lower energy found

Ac2S3 + Th: no products of lower energy found

SmF3 + RhF3: no products of lower energy found
PtCl2 + AgCl: no products of lower energy found
Sb2Te3 + 3 Sm2Te3 ⟶ 2 Sb + 6 SmTe2   -35 ± 70 kJ/mol
Tb2S3 + HgS: no products of lower energy found
2 HgF2 + Tc ⟶ 2 Hg + TcF4   -89 ± 13 kJ/mol
Be3N2 + LuN: no products of lower energy found
Pr2S3 + Lu ⟶ LuS + 2 PrS   -146 ± 20 kJ/mol
XeF4 + CoF3: no products of lower energy found
CaI2 + Rh: no products of lower energy found
Sc2Te3 + Na2Te: no products of lower energy found

SmF3 + Mn: no products of lower energy found
Na2S + Zn: no products of lower energy found
3 PtS2 + 4 La → 3 Pt + 2 La2S3   -2081 ± 40 kJ/mol
5 PtO2 + 4 Nb → 5 Pt + 2 Nb2O5   -3010 ± 40 kJ/mol

Crystal structures of SmOF (±1.9 kJ/mol)

a) R-3m, 42.0 Å³ per formula unit, energy above the lowest 0.0 kJ/mol
   Sm: 4 O at 2.32 Å, 4 F at 2.47 Å
   O: 4 Sm at 2.32 Å
   F: 4 Sm at 2.47 Å

b) F-43m, 41.6 Å³ per formula unit, energy above the lowest 13.4 kJ/mol
   Sm: 4 F at 2.38 Å, 4 O at 2.38 Å
   O: 4 Sm at 2.38 Å
   F: 4 Sm at 2.38 Å